Crystal structures (computed, machine-learned potential, ±0.7 kcal/mol per atom)

MgIn2S4
Space group I-42d (No. 122), 28 atoms in the conventional cell
Cell: a = 8.829 Å, c = 8.238 Å
Mg ×4 at 0.5000 0.5000 0.5000; neighbours 4 S at 2.47 Å
In ×8 at 0.6120 0.2500 0.1250; neighbours 4 S at 2.46 Å
S ×16 at 0.4989 0.2631 0.8528; neighbours 2 In at 2.46 Å, 1 Mg at 2.47 Å
Volume 160.6 Å³ per formula unit, formation energy -159 kcal/mol

Mg2In3VS8
Space group R-3m (No. 166), 42 atoms in the conventional cell
Cell: a = 7.509 Å, c = 18.245 Å
Mg ×6 at 0.6667 0.3333 0.7091; neighbours 4 S at 2.43–2.45 Å
V ×3 at 0.3333 0.6667 0.6667; neighbours 6 S at 2.48 Å
In ×9 at 0.5000 0.0000 0.5000; neighbours 6 S at 2.57–2.60 Å
S ×18 at 0.4862 0.9725 0.7477; neighbours 1 Mg at 2.45 Å, 1 V at 2.48 Å, 2 In at 2.60 Å
S ×6 at 0.3333 0.6667 0.4239; neighbours 1 Mg at 2.43 Å, 3 In at 2.57 Å
Volume 297.0 Å³ per formula unit, formation energy -346 kcal/mol

MgInVS4
Space group Imma (No. 74), 28 atoms in the conventional cell
Cell: a = 7.218 Å, b = 7.414 Å, c = 10.702 Å
Mg ×4 at 0.5000 0.2500 0.8747; neighbours 4 S at 2.41–2.45 Å
V ×4 at 0.2500 0.7500 0.7500; neighbours 6 S at 2.47 Å
In ×4 at 0.5000 0.0000 0.5000; neighbours 6 S at 2.56–2.63 Å
S ×8 at 0.5000 0.5226 0.7450; neighbours 1 Mg at 2.45 Å, 2 V at 2.47 Å, 1 In at 2.63 Å
S ×8 at 0.7564 0.7500 0.9804; neighbours 1 Mg at 2.41 Å, 1 V at 2.47 Å, 2 In at 2.56 Å
Volume 143.2 Å³ per formula unit, formation energy -179 kcal/mol